# BaNdEuSbO6 polymorphs (computed, from a machine-learned potential, ±1.5 kcal/mol)

A) F-43m, 152.0 Å³ per formula unit, relative energy 7.8 kcal/mol
   Ba: 12 O at 3.00 Å
   Nd: 6 O at 2.27 Å
   Eu: 12 O at 3.00 Å
   Sb: 6 O at 1.97 Å
   O: 1 Sb at 1.97 Å, 1 Nd at 2.27 Å, 2 Ba at 3.00 Å, 2 Eu at 3.00 Å
B) P4_2/nnm, 150.1 Å³ per formula unit, relative energy 1.4 kcal/mol
   Ba: 12 O at 2.77–3.22 Å
   Nd: 6 O at 2.29 Å
   Eu: 8 to 12 O at 2.55–3.21 Å
   Sb: 6 O at 1.98 Å
   O: 1 Sb at 1.98 Å, 1 Nd at 2.29 Å, 1 to 2 Eu at 2.55–3.21 Å, 2 Ba at 2.77–3.22 Å
C) P-1, 149.7 Å³ per formula unit, relative energy 0.0 kcal/mol
   Ba: 12 O at 2.70–3.54 Å
   Nd: 6 O at 2.29–2.32 Å
   Eu: 8 O at 2.56–3.14 Å
   Sb: 6 O at 1.98–2.00 Å
   O: 1 Sb at 1.98–2.00 Å, 1 Nd at 2.29–2.32 Å, 1 to 2 Eu at 2.56–3.14 Å, 2 Ba at 2.70–3.54 Å

* * *

# EuNiSi3 polymorphs (±3 kJ/mol)

a) I4mm, 81.7 Å³ per formula unit, relative energy 0.0 kJ/mol; a = 4.116 Å, c = 9.649 Å
   Eu (0.500, 0.500, 0.486): 12 Si at 3.04–3.21 Å, 5 Ni at 3.24–3.39 Å, 4 Eu at 4.12 Å
   Si (0.000, 0.500, 0.241): 2 Ni at 2.30 Å, 2 Si at 2.55 Å, 4 Eu at 3.14–3.21 Å
   Si (0.000, 0.000, 0.397): 1 Ni at 2.30 Å, 4 Si at 2.55 Å, 4 Eu at 3.04 Å
   Ni (0.500, 0.500, 0.135): 5 Si at 2.30 Å, 5 Eu at 3.24–3.39 Å
b) Cm, 82.0 Å³ per formula unit, relative energy 37.8 kJ/mol; a = 10.517 Å, b = 3.978 Å, c = 4.173 Å, β = 110.0 °
   Eu (0.998, 0.000, 0.994): 4 Ni at 2.95–3.53 Å, 14 Si at 2.97–3.74 Å, 4 Eu at 3.98–4.17 Å
   Si (0.626, 0.000, 0.572): 2 Ni at 2.39–2.45 Å, 3 Si at 2.44–2.51 Å, 5 Eu at 3.06–3.70 Å
   Si (0.874, 0.500, 0.430): 3 Si at 2.38–2.51 Å, 2 Ni at 2.42 Å, 5 Eu at 3.01–3.74 Å
   Si (0.753, 0.500, 0.834): 4 Si at 2.38–2.44 Å, 2 Ni at 2.44 Å, 4 Eu at 2.97–3.61 Å
   Ni (0.750, 0.000, 0.171): 6 Si at 2.39–2.45 Å, 4 Eu at 2.95–3.53 Å

* * *

# Eu2Ni8Si3 polymorphs (±2 kcal/mol)

1) P1, 185.0 Å³ per formula unit, energy above the lowest 47.8 kcal/mol; a = 7.460 Å, b = 9.845 Å, c = 10.080 Å, α = 89.7 °, β = 88.8 °, γ = 89.5 °
   Eu: 11 to 14 Ni at 2.69–4.02 Å, 5 to 6 Si at 2.75–3.77 Å, 2 to 3 Eu at 3.67–4.75 Å
   Si: 4 to 8 Ni at 2.17–2.82 Å, 0 to 3 Si at 2.48–2.64 Å, 2 to 4 Eu at 2.75–3.77 Å
   Ni: 0 to 4 Si at 2.17–2.82 Å, 4 to 8 Ni at 2.32–3.05 Å, 3 to 4 Eu at 2.69–4.02 Å

2) P4_2/nmc, 182.8 Å³ per formula unit, energy above the lowest 0.0 kcal/mol; a = 9.919 Å, c = 7.432 Å
   Eu: 12 Ni at 2.85–3.52 Å, 5 Si at 3.08–3.35 Å, 3 Eu at 3.56–4.04 Å
   Si: 8 Ni at 2.26–2.57 Å, 2 to 4 Eu at 3.08–3.35 Å
   Ni: 2 to 4 Si at 2.26–2.57 Å, 5 to 6 Ni at 2.37–2.71 Å, 3 Eu at 2.85–3.52 Å

* * *

# NiEuO3 polymorphs (±3 kJ/mol)

a) P2_1/c, 53.8 Å³ per formula unit, energy above the lowest 0.0 kJ/mol; a = 5.253 Å, b = 5.479 Å, c = 9.137 Å, β = 125.1 °
   Eu (0.265, 0.064, 0.250): 10 O at 2.28–3.26 Å
   Ni (0.000, 0.000, 0.500): 6 O at 1.88–1.91 Å
   Ni (0.500, 0.500, 0.500): 6 O at 1.98–2.03 Å
   O (0.237, 0.710, 0.547): 2 Ni at 1.91–2.02 Å, 3 Eu at 2.33–2.59 Å
   O (0.661, 0.806, 0.455): 2 Ni at 1.90–2.03 Å, 3 Eu at 2.31–2.59 Å
   O (0.846, 0.524, 0.757): 2 Ni at 1.88–1.98 Å, 4 Eu at 2.28–3.26 Å

b) Pm-3m, 51.9 Å³ per formula unit, energy above the lowest 64.0 kJ/mol; a = 3.729 Å
   Eu (0.000, 0.000, 0.000): 12 O at 2.64 Å
   Ni (0.500, 0.500, 0.500): 6 O at 1.86 Å
   O (0.000, 0.500, 0.500): 2 Ni at 1.86 Å, 4 Eu at 2.64 Å

* * *

# EuNi2Z2 (I4/mmm), Z = P, As and Sb (±1.2 kcal/mol per atom)

compound	a (Å)	c (Å)	volume per formula unit (Å³)	Z–Ni distance (Å)	formation energy from the elements (kcal/mol)
EuNi2P2	3.924	9.438	72.7	2.29	-106
EuNi2As2	4.085	10.085	84.2	2.36	-93
EuNi2Sb2	4.365	10.732	102.3	2.50	-75

* * *

# Crystal structures (±5 kJ/mol per atom)

### Eu2Ni12P5
Space group P2_1/m (No. 11), 38 atoms in the conventional cell
Cell: a = 10.813 Å, b = 3.635 Å, c = 13.149 Å, β = 107.99 °
Eu ×2 at 0.7195 0.7500 0.1820; neighbours 4 P at 2.93–2.96 Å, 14 Ni at 2.96–3.43 Å, 2 Eu at 3.63 Å
Eu ×2 at 0.7535 0.7500 0.6883; neighbours 7 P at 3.06–3.10 Å, 14 Ni at 3.22–3.65 Å, 2 Eu at 3.63 Å
Ni ×2 at 0.1594 0.7500 0.6366; neighbours 2 P at 2.19–2.27 Å, 8 Ni at 2.50–2.82 Å, 2 Eu at 2.96 Å
Ni ×2 at 0.7123 0.7500 0.9390; neighbours 3 P at 2.14–2.32 Å, 7 Ni at 2.37–2.58 Å, 2 Eu at 3.17–3.46 Å
Ni ×2 at 0.9300 0.7500 0.5152; neighbours 2 P at 2.29 Å, 9 Ni at 2.40–2.65 Å, 1 Eu at 3.39 Å
Ni ×2 at 0.9352 0.7500 0.9488; neighbours 2 P at 2.26 Å, 9 Ni at 2.37–2.73 Å, 1 Eu at 3.38 Å
Ni ×2 at 0.4077 0.7500 0.1951; neighbours 4 P at 2.21–2.38 Å, 5 Ni at 2.49–2.58 Å, 3 Eu at 3.22–3.43 Å
Ni ×2 at 0.4186 0.7500 0.5102; neighbours 4 P at 2.20–2.40 Å, 5 Ni at 2.49–2.60 Å, 3 Eu at 3.25–3.65 Å
Ni ×2 at 0.4213 0.7500 0.0094; neighbours 3 P at 2.18–2.33 Å, 6 Ni at 2.49–2.69 Å, 3 Eu at 3.10–3.32 Å
Ni ×2 at 0.7023 0.7500 0.4167; neighbours 3 P at 2.17–2.31 Å, 7 Ni at 2.40–2.59 Å, 2 Eu at 3.15–3.44 Å
Ni ×2 at 0.0036 0.7500 0.1577; neighbours 3 P at 2.26–2.29 Å, 6 Ni at 2.49–2.61 Å, 3 Eu at 3.19–3.32 Å
Ni ×2 at 0.1593 0.7500 0.9396; neighbours 2 P at 2.21–2.27 Å, 8 Ni at 2.46–2.73 Å, 2 Eu at 2.98 Å
Ni ×2 at 0.0064 0.7500 0.3479; neighbours 3 P at 2.27 Å, 6 Ni at 2.49–2.60 Å, 3 Eu at 3.19–3.32 Å
Ni ×2 at 0.4339 0.7500 0.7032; neighbours 3 P at 2.18–2.33 Å, 6 Ni at 2.49–2.82 Å, 3 Eu at 3.14–3.52 Å
P ×2 at 0.4912 0.7500 0.3713; neighbours 7 Ni at 2.17–2.40 Å, 2 Eu at 3.10 Å
P ×2 at 0.1980 0.7500 0.4826; neighbours 7 Ni at 2.19–2.31 Å, 2 Eu at 3.06 Å
P ×2 at 0.5042 0.7500 0.8775; neighbours 7 Ni at 2.14–2.38 Å, 2 Eu at 2.93 Å
P ×2 at 0.1894 0.7500 0.1133; neighbours 7 Ni at 2.21–2.32 Å, 2 Eu at 3.08 Å
P ×2 at 0.0539 0.7500 0.7614; neighbours 6 Ni at 2.27–2.29 Å, 3 Eu at 2.96–3.09 Å
Volume 245.8 Å³ per formula unit, formation energy -1194 kJ/mol

---

### Eu9Ni26P12
Space group P-6m2 (No. 187), 47 atoms in the conventional cell
Cell: a = 14.290 Å, c = 3.818 Å
Eu ×3 at 0.7122 0.8561 0.5000; neighbours 12 Ni at 2.90–3.17 Å, 6 P at 3.05–3.68 Å, 4 Eu at 3.82–4.06 Å
Eu ×3 at 0.1496 0.5748 0.5000; neighbours 5 P at 2.96–3.71 Å, 10 Ni at 2.97–3.13 Å, 6 Eu at 3.82–4.06 Å
Eu ×3 at 0.4853 0.2426 0.0000; neighbours 8 P at 2.92–3.70 Å, 10 Ni at 2.95–3.10 Å, 4 Eu at 3.82–3.89 Å
Ni ×3 at 0.9526 0.4763 0.0000; neighbours 4 P at 2.29–2.33 Å, 4 Ni at 2.74 Å, 4 Eu at 3.10 Å
Ni ×3 at 0.1321 0.0660 0.5000; neighbours 1 P at 2.16 Å, 10 Ni at 2.44–2.83 Å, 2 Eu at 3.09 Å
Ni ×3 at 0.8889 0.9445 0.0000; neighbours 8 Ni at 2.38–2.50 Å, 2 Eu at 2.90 Å
Ni ×3 at 0.5263 0.7631 0.0000; neighbours 2 P at 2.24 Å, 1 Ni at 2.39 Å, 6 Eu at 2.99–3.01 Å
Ni ×6 at 0.6609 0.0476 0.5000; neighbours 4 P at 2.30–2.33 Å, 4 Ni at 2.64–2.74 Å, 4 Eu at 3.08–3.17 Å
Ni ×6 at 0.9554 0.7423 0.0000; neighbours 3 P at 2.22–2.34 Å, 6 Ni at 2.41–2.74 Å, 3 Eu at 3.03–3.06 Å
Ni ×1 at 0.6667 0.3333 0.5000; neighbours 3 P at 2.27 Å, 6 Eu at 2.95 Å
Ni ×1 at 0.3333 0.6667 0.0000; neighbours 3 Ni at 2.39 Å, 6 Eu at 2.97 Å
P ×3 at 0.3065 0.1533 0.5000; neighbours 7 Ni at 2.16–2.34 Å, 4 Eu at 2.92–3.68 Å
P ×6 at 0.0562 0.6640 0.0000; neighbours 5 Ni at 2.22–2.33 Å, 5 Eu at 2.96–3.70 Å
P ×3 at 0.8500 0.4250 0.5000; neighbours 5 Ni at 2.27–2.33 Å, 5 Eu at 2.96–3.71 Å
Volume 675.2 Å³ per formula unit, formation energy -3095 kJ/mol

---

### Eu2Ni12P7
Space group P-6 (No. 174), 21 atoms in the conventional cell
Cell: a = 9.082 Å, c = 3.677 Å
Eu ×1 at 0.6667 0.3333 0.5000; neighbours 9 P at 2.90–3.76 Å, 12 Ni at 3.03–3.20 Å, 2 Eu at 3.68 Å
Eu ×1 at 0.3333 0.6667 0.0000; neighbours 9 P at 2.88–3.73 Å, 12 Ni at 2.98–3.58 Å, 2 Eu at 3.68 Å
Ni ×3 at 0.0576 0.4314 0.5000; neighbours 4 P at 2.27–2.31 Å, 5 Ni at 2.49–2.85 Å, 3 Eu at 2.98–3.20 Å
Ni ×3 at 0.2726 0.1514 0.5000; neighbours 4 P at 2.15–2.32 Å, 7 Ni at 2.49–2.69 Å, 1 Eu at 3.10 Å
Ni ×3 at 0.4279 0.3802 0.0000; neighbours 4 P at 2.28–2.36 Å, 5 Ni at 2.60–2.67 Å, 3 Eu at 3.03–3.12 Å
Ni ×3 at 0.0931 0.2120 0.0000; neighbours 5 P at 2.30–2.57 Å, 9 Ni at 2.63–2.90 Å, 1 Eu at 3.58 Å
P ×3 at 0.2943 0.4060 0.5000; neighbours 7 Ni at 2.22–2.57 Å, 3 Eu at 2.88–3.76 Å
P ×3 at 0.4028 0.1082 0.0000; neighbours 7 Ni at 2.30–2.36 Å, 3 Eu at 2.90–3.73 Å
P ×1 at 0.0000 0.0000 0.5000; neighbours 9 Ni at 2.15–2.48 Å
Volume 262.7 Å³ per formula unit, formation energy -1470 kJ/mol
Same arrangement of atoms: Sm2Ni12As7

---

### Eu2Ni3Sb4
Space group P-4m2 (No. 115), 9 atoms in the conventional cell
Cell: a = 4.357 Å, c = 10.510 Å
Eu ×2 at 0.5000 0.0000 0.2559; neighbours 6 Ni at 3.37–3.46 Å, 10 Sb at 3.40–3.94 Å, 4 Eu at 4.36 Å
Ni ×1 at 0.0000 0.0000 0.0000; neighbours 4 Sb at 2.51 Å, 4 Ni at 3.08 Å, 4 Eu at 3.46 Å
Ni ×1 at 0.0000 0.0000 0.5000; neighbours 4 Sb at 2.45 Å, 4 Eu at 3.37 Å
Ni ×1 at 0.5000 0.5000 0.0000; neighbours 4 Sb at 2.51 Å, 4 Ni at 3.08 Å, 4 Eu at 3.46 Å
Sb ×2 at 0.0000 0.5000 0.3943; neighbours 2 Ni at 2.45 Å, 1 Sb at 2.90 Å, 5 Eu at 3.41–3.68 Å
Sb ×2 at 0.5000 0.0000 0.8814; neighbours 4 Ni at 2.51 Å, 1 Sb at 2.90 Å, 5 Eu at 3.40–3.94 Å
Volume 199.5 Å³ per formula unit, formation energy -581 kJ/mol

* * *

# NiEu2O4 polymorphs (±7 meV/atom)

A) I4/mmm, 84.8 Å³ per formula unit, energy above the lowest 34 meV/atom
   Eu: 9 O at 2.22–2.70 Å
   Ni: 6 O at 1.88–2.15 Å
   O: 2 Ni at 1.88 Å, 4 Eu at 2.50 Å
   O: 1 Ni at 2.15 Å, 5 Eu at 2.22–2.70 Å
B) Cmce, 86.6 Å³ per formula unit, energy above the lowest 0 meV/atom
   Eu: 8 O at 2.21–2.70 Å
   Ni: 6 O at 1.94–2.17 Å
   O: 2 Ni at 1.94 Å, 4 Eu at 2.40–2.65 Å
   O: 1 Ni at 2.17 Å, 4 Eu at 2.21–2.70 Å

* * *

# Crystal structures (±0.05 eV/atom)

SrNiEuWO6
Space group F-43m (No. 216), 40 atoms in the conventional cell
Cell: a = 7.853 Å
Sr ×4 at 0.0000 0.5000 0.5000; neighbours 12 O at 2.78 Å
Eu ×4 at 0.0000 0.5000 0.0000; neighbours 12 O at 2.78 Å
Ni ×4 at 0.2500 0.2500 0.7500; neighbours 6 O at 2.02 Å
W ×4 at 0.7500 0.2500 0.7500; neighbours 6 O at 1.91 Å
O ×24 at 0.0073 0.7500 0.7500; neighbours 1 W at 1.91 Å, 1 Ni at 2.02 Å, 2 Sr at 2.78 Å, 2 Eu at 2.78 Å
Volume 121.1 Å³ per formula unit, formation energy −2.641 eV/atom

EuNiP
Space group P-6m2 (No. 187), 3 atoms in the conventional cell
Cell: a = 3.915 Å, c = 4.205 Å
Eu ×1 at 0.0000 0.0000 0.5000; neighbours 6 P at 3.09 Å, 6 Ni at 3.09 Å, 8 Eu at 3.92–4.20 Å
Ni ×1 at 0.6667 0.3333 0.0000; neighbours 3 P at 2.26 Å, 6 Eu at 3.09 Å
P ×1 at 0.3333 0.6667 0.0000; neighbours 3 Ni at 2.26 Å, 6 Eu at 3.09 Å
Volume 55.8 Å³ per formula unit, formation energy −0.988 eV/atom

Eu6Ni20P13
Space group P-6 (No. 174), 39 atoms in the conventional cell
Cell: a = 12.731 Å, c = 3.771 Å
Eu ×3 at 0.8531 0.8024 0.5000; neighbours 8 P at 2.91–3.74 Å, 10 Ni at 2.95–3.15 Å, 4 Eu at 3.77–3.92 Å
Eu ×3 at 0.3852 0.5197 0.0000; neighbours 8 P at 2.87–3.70 Å, 10 Ni at 2.95–3.56 Å, 4 Eu at 3.77–3.94 Å
Ni ×3 at 0.7557 0.5274 0.5000; neighbours 4 P at 2.14–2.36 Å, 7 Ni at 2.47–2.72 Å, 1 Eu at 3.07 Å
Ni ×1 at 0.0000 0.0000 0.0000; neighbours 3 P at 2.27 Å, 6 Eu at 2.95 Å
Ni ×3 at 0.5879 0.4034 0.0000; neighbours 5 P at 2.28–2.63 Å, 9 Ni at 2.61–2.87 Å, 1 Eu at 3.56 Å
Ni ×1 at 0.3333 0.6667 0.5000; neighbours 3 P at 2.26 Å, 6 Eu at 2.95 Å
Ni ×3 at 0.0810 0.7707 0.5000; neighbours 4 P at 2.28–2.33 Å, 4 Ni at 2.70–2.73 Å, 4 Eu at 3.05–3.12 Å
Ni ×3 at 0.9108 0.6477 0.0000; neighbours 4 P at 2.30–2.34 Å, 5 Ni at 2.60–2.70 Å, 3 Eu at 3.07 Å
Ni ×3 at 0.1024 0.3565 0.0000; neighbours 4 P at 2.28–2.34 Å, 4 Ni at 2.70–2.73 Å, 4 Eu at 3.05–3.13 Å
Ni ×3 at 0.5897 0.5742 0.5000; neighbours 4 P at 2.28–2.33 Å, 5 Ni at 2.47–2.87 Å, 3 Eu at 3.00–3.15 Å
P ×3 at 0.0525 0.8538 0.0000; neighbours 5 Ni at 2.27–2.34 Å, 5 Eu at 2.94–3.68 Å
P ×3 at 0.7103 0.6091 0.0000; neighbours 7 Ni at 2.28–2.36 Å, 3 Eu at 2.91–3.70 Å
P ×3 at 0.1872 0.4686 0.5000; neighbours 5 Ni at 2.26–2.33 Å, 5 Eu at 2.95–3.68 Å
P ×3 at 0.4336 0.3792 0.5000; neighbours 7 Ni at 2.21–2.63 Å, 3 Eu at 2.87–3.74 Å
P ×1 at 0.6667 0.3333 0.5000; neighbours 9 Ni at 2.14–2.50 Å
Volume 529.3 Å³ per formula unit, formation energy −0.814 eV/atom

EuNi5P3
Space group Cmcm (No. 63), 36 atoms in the conventional cell
Cell: a = 3.582 Å, b = 11.687 Å, c = 11.491 Å
Eu ×4 at 0.0000 0.3386 0.7500; neighbours 7 P at 3.04–3.25 Å, 14 Ni at 3.21–3.68 Å, 2 Eu at 3.58 Å
Ni ×8 at 0.0000 0.0514 0.6447; neighbours 4 P at 2.27–2.32 Å, 5 Ni at 2.42–2.63 Å, 3 Eu at 3.30–3.57 Å
Ni ×8 at 0.0000 0.3017 0.4321; neighbours 4 P at 2.17–2.37 Å, 5 Ni at 2.45–2.66 Å, 3 Eu at 3.21–3.68 Å
Ni ×4 at 0.5000 0.0000 0.5000; neighbours 4 P at 2.31 Å, 6 Ni at 2.45–2.52 Å, 2 Eu at 3.44 Å
P ×4 at 0.0000 0.3832 0.2500; neighbours 6 Ni at 2.29 Å, 3 Eu at 3.15–3.25 Å
P ×8 at 0.0000 0.1182 0.4595; neighbours 7 Ni at 2.17–2.37 Å, 2 Eu at 3.04 Å
Volume 120.2 Å³ per formula unit, formation energy −0.783 eV/atom